## Relaxed crystal structures (computed, from a machine-learned potential, ±5 kJ/mol per atom)

Dy2Y2O5
Space group Amm2 (No. 38), 18 atoms in the conventional cell
Cell: a = 3.881 Å, b = 4.009 Å, c = 21.727 Å
Dy ×2 at 0.5000 0.5000 0.5041; neighbours 8 O at 2.37–2.43 Å
Dy ×2 at 0.5000 0.0000 0.7555; neighbours 2 O at 2.16 Å
Y ×2 at 0.0000 0.5000 0.9012; neighbours 4 O at 2.16 Å
Y ×2 at 0.0000 0.0000 0.6065; neighbours 5 O at 2.12–2.29 Å
O ×2 at 0.5000 0.5000 0.9446; neighbours 2 Y at 2.16 Å, 2 Dy at 2.38 Å
O ×2 at 0.5000 0.0000 0.5675; neighbours 2 Y at 2.12 Å, 2 Dy at 2.43 Å
O ×2 at 0.0000 0.0000 0.7121; neighbours 2 Dy at 2.16 Å, 1 Y at 2.29 Å
O ×2 at 0.0000 0.0000 0.9388; neighbours 2 Y at 2.16 Å, 2 Dy at 2.40 Å
O ×2 at 0.0000 0.5000 0.5666; neighbours 2 Y at 2.18 Å, 2 Dy at 2.37 Å
Volume 169.0 Å³ per formula unit, formation energy -2926 kJ/mol

Dy2Zr2O7
Space group Fd-3m (No. 227), 88 atoms in the conventional cell, origin choice 2
Cell: a = 10.461 Å
Dy ×16 at 0.0000 0.0000 0.0000; neighbours 8 O at 2.26–2.49 Å
Zr ×16 at 0.7500 0.2500 0.0000; neighbours 6 O at 2.08 Å
O ×8 at 0.8750 0.3750 0.3750; neighbours 4 Dy at 2.26 Å
O ×48 at 0.1599 0.3750 0.3750; neighbours 2 Zr at 2.08 Å, 2 Dy at 2.49 Å
Volume 143.1 Å³ per formula unit, formation energy -4062 kJ/mol

Dy2Zr2O7
Space group P4_12_12 (No. 92), 44 atoms in the conventional cell
Cell: a = 7.248 Å, c = 12.490 Å
Dy ×8 at 0.6397 0.1235 0.1347; neighbours 7 O at 2.20–2.53 Å
Zr ×8 at 0.6023 0.3732 0.5949; neighbours 5 O at 1.98–2.27 Å
O ×8 at 0.5717 0.4083 0.4150; neighbours 2 Zr at 2.02–2.27 Å, 2 Dy at 2.32–2.44 Å
O ×8 at 0.5832 0.8238 0.0735; neighbours 1 Zr at 1.98 Å, 3 Dy at 2.34–2.53 Å
O ×8 at 0.6533 0.1365 0.9548; neighbours 1 Zr at 2.00 Å, 2 Dy at 2.20–2.25 Å
O ×4 at 0.6507 0.3493 0.7500; neighbours 2 Zr at 1.98 Å
Volume 164.0 Å³ per formula unit, formation energy -3942 kJ/mol

Dy2Zr8O19
Space group P-4m2 (No. 115), 29 atoms in the conventional cell
Cell: a = 3.605 Å, c = 25.859 Å
Dy ×2 at 0.0000 0.5000 0.4412; neighbours 6 O at 2.09–2.36 Å
Zr ×2 at 0.0000 0.5000 0.6564; neighbours 8 O at 2.11–2.32 Å
Zr ×2 at 0.5000 0.0000 0.7549; neighbours 8 O at 2.12–2.31 Å
Zr ×2 at 0.0000 0.5000 0.8532; neighbours 8 O at 2.14–2.29 Å
Zr ×2 at 0.5000 0.0000 0.9511; neighbours 8 O at 2.16–2.25 Å
O ×2 at 0.0000 0.0000 0.6990; neighbours 4 Zr at 2.11–2.31 Å
O ×2 at 0.5000 0.5000 0.8090; neighbours 4 Zr at 2.14–2.28 Å
O ×2 at 0.0000 0.0000 0.8992; neighbours 4 Zr at 2.16–2.25 Å
O ×1 at 0.5000 0.5000 0.0000; neighbours 4 Zr at 2.20 Å
O ×2 at 0.5000 0.5000 0.2881; neighbours 4 Zr at 2.12–2.30 Å
O ×2 at 0.5000 0.5000 0.3861; neighbours 2 Zr at 2.11 Å, 2 Dy at 2.30 Å
O ×2 at 0.0000 0.0000 0.4000; neighbours 2 Dy at 2.09 Å, 2 Zr at 2.32 Å
O ×1 at 0.5000 0.5000 0.5000; neighbours 4 Dy at 2.36 Å
O ×2 at 0.0000 0.0000 0.7988; neighbours 4 Zr at 2.13–2.29 Å
O ×2 at 0.5000 0.5000 0.9049; neighbours 4 Zr at 2.16–2.24 Å
O ×1 at 0.0000 0.0000 0.0000; neighbours 4 Zr at 2.20 Å
Volume 336.1 Å³ per formula unit, formation energy -10474 kJ/mol

DyOs3
Space group Cmcm (No. 63), 16 atoms in the conventional cell
Cell: a = 5.293 Å, b = 12.990 Å, c = 4.204 Å
Dy ×4 at 0.0000 0.2151 0.2500; neighbours 12 Os at 3.00–3.85 Å, 6 Dy at 3.50–4.20 Å
Os ×8 at 0.7750 0.0667 0.7500; neighbours 7 Os at 2.38–2.91 Å, 4 Dy at 3.09–3.85 Å
Os ×4 at 0.0000 0.3939 0.7500; neighbours 8 Os at 2.61–3.47 Å, 4 Dy at 3.00–3.13 Å
Volume 72.3 Å³ per formula unit, formation energy 91 kJ/mol

Dy5Os6Sn18
Space group R3m (No. 160), 87 atoms in the conventional cell
Cell: a = 9.753 Å, c = 23.930 Å
Dy ×3 at 0.0000 0.0000 0.9998; neighbours 12 Sn at 3.41–3.43 Å, 6 Os at 3.50 Å
Dy ×9 at 0.0119 0.5059 0.8762; neighbours 10 Sn at 2.89–3.35 Å, 3 Os at 2.99 Å, 3 Dy at 4.70–4.74 Å
Dy ×3 at 0.6667 0.3333 0.7051; neighbours 10 Sn at 2.88–3.31 Å, 3 Os at 2.99 Å, 3 Dy at 4.74 Å
Sn ×9 at 0.4267 0.2134 0.8034; neighbours 3 Os at 2.78 Å, 3 Dy at 3.11 Å
Sn ×3 at 0.6667 0.3333 0.9223; neighbours 3 Os at 2.76 Å, 3 Dy at 3.12 Å
Sn ×3 at 0.0000 0.0000 0.7628; neighbours 3 Sn at 3.39 Å
Sn ×9 at 0.7761 0.8880 0.8802; neighbours 2 Os at 2.67 Å, 4 Sn at 2.92–3.39 Å, 3 Dy at 3.35–3.43 Å
Sn ×18 at 0.6507 0.9999 0.9998; neighbours 2 Os at 2.64 Å, 4 Sn at 2.94–3.41 Å, 3 Dy at 3.31–3.41 Å
Sn ×9 at 0.5726 0.7863 0.7816; neighbours 2 Os at 2.65 Å, 3 Sn at 2.92–3.37 Å, 3 Dy at 3.33–3.42 Å
Sn ×3 at 0.3333 0.6667 0.9182; neighbours 4 Dy at 2.88–2.89 Å
Os ×9 at 0.8301 0.6601 0.9158; neighbours 6 Sn at 2.64–2.79 Å, 3 Dy at 3.00–3.50 Å
Os ×9 at 0.9952 0.4976 0.7512; neighbours 6 Sn at 2.65–2.78 Å, 3 Dy at 2.99–3.50 Å
Volume 657.1 Å³ per formula unit, formation energy -1066 kJ/mol

## Relaxed crystal structure (±0.05 eV per atom)

Dy2OsZn
Space group Fm-3m (No. 225), 16 atoms in the conventional cell
Cell: a = 6.880 Å
Dy ×8; neighbours 4 Os at 2.98 Å, 4 Zn at 2.98 Å, 6 Dy at 3.44 Å
Zn ×4; neighbours 8 Dy at 2.98 Å
Os ×4; neighbours 8 Dy at 2.98 Å
Volume 81.4 Å³ per formula unit, formation energy -1.12 eV per formula unit